Relaxed crystal structures (computed, from a machine-learned potential, ±0.05 eV per atom)

### B
Space group Pnnn (No. 48), 50 atoms in the conventional cell, origin choice 2
Cell: a = 4.993 Å, b = 8.365 Å, c = 9.002 Å
B ×2 at 0.7500 0.7500 0.7500
B ×8 at 0.8605 0.6437 0.5974
B ×8 at 0.6669 0.5034 0.5013
B ×8 at 0.8483 0.6624 0.4020
B ×8 at 0.3398 0.9361 0.3326
B ×8 at 0.1549 0.6679 0.5025
B ×8 at 0.6644 0.0469 0.3316
Volume 7.5 Å³ per formula unit, formation energy 0.12 eV per formula unit

### B
Space group C2 (No. 5), 30 atoms in the conventional cell
Cell: a = 8.595 Å, b = 5.645 Å, c = 5.158 Å, β = 115.66 °
B ×2 at 0.5000 0.7999 0.5000
B ×4 at 0.1931 0.0131 0.2959
B ×4 at 0.4485 0.7659 0.8117
B ×4 at 0.4432 0.2577 0.8064
B ×4 at 0.4900 0.5168 0.3199
B ×4 at 0.3268 0.6757 0.0019
B ×4 at 0.8337 0.8530 0.0112
B ×4 at 0.3888 0.0194 0.5847
Volume 7.5 Å³ per formula unit, formation energy 0.11 eV per formula unit

### Ba3Be2HB5O13
Space group Cm (No. 8), 48 atoms in the conventional cell
Cell: a = 8.706 Å, b = 10.584 Å, c = 6.684 Å, β = 110.36 °
Ba ×4 at 0.1976 0.2159 0.9782
Ba ×2 at 0.4867 0.5000 0.4066
Be ×4 at 0.9195 0.6416 0.5598
B ×2 at 0.9379 0.5000 0.8979
B ×4 at 0.1545 0.2743 0.4298
B ×2 at 0.4563 0.5000 0.9445
B ×2 at 0.0648 0.5000 0.3003
H ×2 at 0.0942 0.5000 0.6113
O ×4 at 0.9194 0.8870 0.0209
O ×2 at 0.5494 0.5000 0.8132
O ×2 at 0.9953 0.5000 0.4861
O ×2 at 0.9272 0.5000 0.1051
O ×4 at 0.7432 0.6732 0.4037
O ×4 at 0.9375 0.3868 0.8028
O ×4 at 0.1679 0.3876 0.3279
O ×4 at 0.0544 0.7382 0.5444
Volume 288.7 Å³ per formula unit, formation energy -70.26 eV per formula unit

### BaBe2B2O4
Space group Fddd (No. 70), 144 atoms in the conventional cell, origin choice 2
Cell: a = 11.580 Å, b = 12.045 Å, c = 13.018 Å
Ba ×16 at 0.5000 0.2500 0.7500
Be ×32 at 0.9958 0.3192 0.6882
B ×32 at 0.2177 0.2278 0.7471
O ×32 at 0.2831 0.2926 0.6821
O ×32 at 0.3992 0.7511 0.7561
Volume 113.5 Å³ per formula unit, formation energy -19.75 eV per formula unit

### BaBiBO4
Space group Pnma (No. 62), 28 atoms in the conventional cell
Cell: a = 8.511 Å, b = 5.125 Å, c = 9.650 Å
Ba ×4 at 0.0065 0.2500 0.1858
Bi ×4 at 0.3064 0.7500 0.0615
B ×4 at 0.2021 0.7500 0.4425
O ×8 at 0.7075 0.9872 0.1236
O ×4 at 0.8112 0.2500 0.4144
O ×4 at 0.5739 0.7500 0.4148
Volume 105.2 Å³ per formula unit, formation energy -17.08 eV per formula unit

### Ba3BiB9O18
Space group P6_3/m (No. 176), 62 atoms in the conventional cell
Cell: a = 7.196 Å, c = 16.904 Å
Ba ×4 at 0.3333 0.6667 0.1320
Ba ×2 at 0.0000 0.0000 0.2500
Bi ×2 at 0.0000 0.0000 0.0000
B ×6 at 0.4947 0.3781 0.2500
B ×12 at 0.4515 0.1617 0.0836
O ×6 at 0.7092 0.5422 0.2500
O ×12 at 0.6248 0.1244 0.0817
O ×6 at 0.3318 0.4132 0.2500
O ×12 at 0.2529 0.9964 0.0869
Volume 379.0 Å³ per formula unit, formation energy -86.96 eV per formula unit

### Ba5B3BrO9
Space group C222_1 (No. 20), 72 atoms in the conventional cell
Cell: a = 10.471 Å, b = 14.764 Å, c = 7.991 Å
Ba ×4 at 0.2584 0.0000 0.5000
Ba ×8 at 0.6384 0.1311 0.4347
Ba ×4 at 0.0000 0.1381 0.2500
Ba ×4 at 0.0000 0.8601 0.2500
B ×8 at 0.8075 0.7092 0.4701
B ×4 at 0.8753 0.0000 0.5000
Br ×4 at 0.0000 0.4454 0.2500
O ×4 at 0.0084 0.0000 0.5000
O ×8 at 0.1813 0.1877 0.5111
O ×8 at 0.8591 0.2078 0.4863
O ×8 at 0.1875 0.0000 0.8481
O ×8 at 0.8805 0.6485 0.3810
Volume 308.9 Å³ per formula unit, formation energy -56.01 eV per formula unit

### Ba5B3CNO9
Space group C222_1 (No. 20), 76 atoms in the conventional cell
Cell: a = 10.419 Å, b = 14.635 Å, c = 7.960 Å
Ba ×4 at 0.7416 0.0000 0.0000
Ba ×4 at 0.5000 0.3611 0.2500
Ba ×8 at 0.3642 0.1279 0.0657
Ba ×4 at 0.5000 0.6450 0.2500
B ×8 at 0.3053 0.2103 0.4689
B ×4 at 0.1273 0.0000 0.0000
C ×4 at 0.5000 0.1183 0.7500
N ×4 at 0.5000 0.0380 0.7500
O ×8 at 0.6790 0.6881 0.5108
O ×8 at 0.3551 0.2949 0.5082
O ×8 at 0.6201 0.8521 0.8832
O ×4 at 0.9940 0.0000 0.0000
O ×8 at 0.8082 0.0021 0.6521
Volume 303.4 Å³ per formula unit, formation energy -53.36 eV per formula unit

---

Relaxed crystal structures (±0.7 kcal/mol per atom)

### Ba2CaB6O12
Space group R-3 (No. 148), 63 atoms in the conventional cell
Cell: a = 7.138 Å, c = 17.495 Å
Ba ×6 at 0.0000 0.0000 0.7914
Ca ×3 at 0.3333 0.6667 0.6667
B ×18 at 0.4483 0.2876 0.9170
O ×18 at 0.4555 0.2895 0.7477
O ×18 at 0.3305 0.9150 0.7538
Volume 257.3 Å³ per formula unit, formation energy −1472 kcal/mol
Same arrangement of atoms: Ba2MnB6O12, Ba2CdB6O12

### Ba2CaB2Si4O14
Space group I-42m (No. 121), 92 atoms in the conventional cell
Cell: a = 10.901 Å, c = 10.233 Å
Ba ×8 at 0.7055 0.2945 0.0004
Ca ×4 at 0.5000 0.5000 0.7564
Si ×16 at 0.0146 0.2988 0.7634
B ×8 at 0.0000 0.1671 0.0000
O ×8 at 0.9063 0.0937 0.9327
O ×16 at 0.0613 0.2463 0.9024
O ×16 at 0.9967 0.1971 0.6539
O ×16 at 0.1235 0.3892 0.7105
Volume 304.0 Å³ per formula unit, formation energy −1735 kcal/mol

### NaBa4B10ClO18F2
Space group P2_1/c (No. 14), 72 atoms in the conventional cell
Cell: a = 6.705 Å, b = 11.382 Å, c = 13.041 Å, β = 118.96 °
Ba ×4 at 0.1394 0.2949 0.4687
Ba ×4 at 0.1982 0.0322 0.6975
Na ×2 at 0.5000 0.0000 0.5000
B ×4 at 0.6600 0.2190 0.6983
B ×4 at 0.2827 0.7731 0.4744
B ×4 at 0.4467 0.2990 0.8047
B ×4 at 0.7561 0.9914 0.7572
B ×4 at 0.0175 0.1911 0.2114
Cl ×2 at 0.5000 0.5000 0.5000
O ×4 at 0.2355 0.2400 0.3015
O ×4 at 0.1587 0.8063 0.7539
O ×4 at 0.4239 0.8007 0.4303
O ×4 at 0.9465 0.2412 0.6022
O ×4 at 0.5545 0.9326 0.6963
O ×4 at 0.4571 0.2508 0.7043
O ×4 at 0.7723 0.3901 0.2641
O ×4 at 0.9573 0.9326 0.8136
O ×4 at 0.6546 0.2331 0.4107
F ×4 at 0.8393 0.9410 0.5225
Volume 435.4 Å³ per formula unit, formation energy −2519 kcal/mol